Crystal structures (calculated, ±0.05 eV/atom)

### TaS2
Space group P6_3/mmc (No. 194), 6 atoms in the conventional cell
Cell: a = 3.306 Å, c = 12.001 Å
Ta ×2 at 0.0000 0.0000 0.2500; neighbours 6 S at 2.47 Å
S ×4 at 0.3333 0.6667 0.1200; neighbours 3 Ta at 2.47 Å
Volume 56.8 Å³ per formula unit, formation energy -1.182 eV/atom

---

### SiCl2O
Space group P-1 (No. 2), 24 atoms in the conventional cell
Cell: a = 6.337 Å, b = 8.593 Å, c = 11.043 Å, α = 77.96 °, β = 77.73 °, γ = 72.97 °
Si ×2 at 0.4479 0.1687 0.7079; neighbours 2 O at 1.62 Å, 2 Cl at 2.01 Å
Si ×2 at 0.4864 0.2707 0.9409; neighbours 2 O at 1.62 Å, 2 Cl at 2.01 Å
Si ×2 at 0.4919 0.5044 0.7021; neighbours 2 O at 1.62 Å, 2 Cl at 2.01 Å
Cl ×2 at 0.2214 0.3002 0.0786; neighbours 1 Si at 2.01 Å
Cl ×2 at 0.7703 0.1817 0.0138; neighbours 1 Si at 2.01 Å
Cl ×2 at 0.2366 0.7029 0.6705; neighbours 1 Si at 2.01 Å
Cl ×2 at 0.7822 0.5589 0.6221; neighbours 1 Si at 2.01 Å
Cl ×2 at 0.8488 0.8589 0.3078; neighbours 1 Si at 2.01 Å
Cl ×2 at 0.6952 0.0014 0.6226; neighbours 1 Si at 2.01 Å
O ×2 at 0.4878 0.4460 0.8516; neighbours 2 Si at 1.62 Å
O ×2 at 0.4674 0.3529 0.6447; neighbours 2 Si at 1.62 Å
O ×2 at 0.4694 0.1453 0.8545; neighbours 2 Si at 1.62 Å
Volume 92.5 Å³ per formula unit, formation energy -2.088 eV/atom

---

### Mg14WBO16
Space group Pmm2 (No. 25), 32 atoms in the conventional cell
Cell: a = 8.521 Å, b = 8.566 Å, c = 4.165 Å
Mg ×1 at 0.5000 0.5000 0.0060; neighbours 6 O at 2.08–2.11 Å
Mg ×1 at 0.5000 0.0000 0.0054; neighbours 6 O at 1.94–2.19 Å
Mg ×2 at 0.0000 0.7700 0.5100; neighbours 6 O at 2.09–2.31 Å
Mg ×2 at 0.5000 0.7525 0.5060; neighbours 6 O at 2.08–2.16 Å
Mg ×2 at 0.2546 0.5000 0.5060; neighbours 6 O at 2.08–2.17 Å
Mg ×2 at 0.2536 0.0000 0.5057; neighbours 6 O at 2.09–2.30 Å
Mg ×4 at 0.2506 0.7597 0.0059; neighbours 6 O at 2.07–2.22 Å
B ×1 at 0.0000 0.0000 0.9958; neighbours 1 O at 1.34 Å
W ×1 at 0.0000 0.5000 0.0062; neighbours 6 O at 2.05–2.15 Å
O ×2 at 0.2525 0.5000 0.0061; neighbours 5 Mg at 2.08–2.22 Å, 1 W at 2.15 Å
O ×2 at 0.2721 0.0000 0.0050; neighbours 5 Mg at 1.94–2.09 Å
O ×4 at 0.2464 0.7518 0.5063; neighbours 6 Mg at 2.08–2.16 Å
O ×1 at 0.0000 0.5000 0.5064; neighbours 2 W at 2.08 Å, 4 Mg at 2.17–2.31 Å
O ×1 at 0.0000 0.0000 0.3168; neighbours 1 B at 1.34 Å, 4 Mg at 2.13–2.30 Å
O ×1 at 0.5000 0.5000 0.5060; neighbours 6 Mg at 2.08–2.16 Å
O ×1 at 0.5000 0.0000 0.5055; neighbours 6 Mg at 2.08–2.12 Å
O ×2 at 0.0000 0.7392 0.0070; neighbours 1 W at 2.05 Å, 4 Mg at 2.09–2.14 Å
O ×2 at 0.5000 0.7443 0.0060; neighbours 6 Mg at 2.08–2.19 Å
Volume 304.0 Å³ per formula unit, formation energy -2.722 eV/atom

---

### Pr2Re3Si5
Space group P4/mnc (No. 128), 40 atoms in the conventional cell
Cell: a = 10.981 Å, c = 5.645 Å
Pr ×8 at 0.0771 0.2367 0.5000; neighbours 9 Si at 2.87–3.23 Å, 7 Re at 3.18–3.71 Å, 4 Pr at 3.87–4.04 Å
Re ×8 at 0.3764 0.3529 0.5000; neighbours 6 Si at 2.47–2.52 Å, 2 Re at 2.98 Å, 5 Pr at 3.18–3.71 Å
Re ×4 at 0.0000 0.5000 0.2500; neighbours 6 Si at 2.48–2.66 Å, 2 Re at 2.82 Å, 4 Pr at 3.33 Å
Si ×8 at 0.1716 0.6716 0.2500; neighbours 3 Re at 2.50–2.66 Å, 2 Si at 2.58 Å, 4 Pr at 3.18–3.23 Å
Si ×4 at 0.0000 0.0000 0.2452; neighbours 4 Re at 2.52 Å, 4 Pr at 3.09 Å
Si ×8 at 0.1844 0.4748 0.5000; neighbours 4 Re at 2.47–2.50 Å, 2 Si at 2.58 Å, 3 Pr at 2.87–3.01 Å
Volume 170.2 Å³ per formula unit, formation energy -0.577 eV/atom